Crystal structure (computed, from a machine-learned potential, ±0.03 eV per atom)

### BiC4S2Cl3O2
Space group P1 (No. 1), 24 atoms in the conventional cell
Cell: a = 8.006 Å, b = 8.238 Å, c = 9.714 Å, α = 103.33 °, β = 101.65 °, γ = 118.65 °
Bi ×1 at 0.4966 0.5392 0.5668
Bi ×1 at 0.9310 0.4729 0.4339
C ×1 at 0.0041 0.3292 0.5832
C ×1 at 0.6349 0.6749 0.4128
C ×1 at 0.0093 0.2341 0.6618
C ×1 at 0.6946 0.7660 0.3317
C ×1 at 0.3607 0.9351 0.6690
C ×1 at 0.3493 0.0717 0.3381
C ×1 at 0.2207 0.7629 0.5877
C ×1 at 0.4223 0.2456 0.4173
S ×1 at 0.9789 0.0602 0.7403
S ×1 at 0.7934 0.9298 0.2438
S ×1 at 0.5466 0.1869 0.7560
S ×1 at 0.2410 0.8191 0.2580
Cl ×1 at 0.6472 0.7132 0.0253
Cl ×1 at 0.1541 0.2586 0.9620
Cl ×1 at 0.8432 0.6020 0.7013
Cl ×1 at 0.1457 0.4011 0.2999
Cl ×1 at 0.1964 0.7975 0.0365
Cl ×1 at 0.6185 0.1909 0.9749
O ×1 at 0.7644 0.9572 0.7296
O ×1 at 0.6939 0.0403 0.2559
O ×1 at 0.4352 0.2854 0.7446
O ×1 at 0.0375 0.7264 0.2696
Volume 254.6 Å³ per formula unit, formation energy 1.91 eV per formula unit


Crystal structures (±1.2 kcal/mol per atom)

CoBiC3O3
Space group I4_1/amd (No. 141), 128 atoms in the conventional cell, origin choice 2
Cell: a = 14.636 Å, c = 10.200 Å
Co ×16 at 0.6473 0.2500 0.9777; neighbours 3 C at 1.79 Å, 3 Bi at 2.74 Å
Bi ×16 at 0.0000 0.8640 0.5078; neighbours 3 Co at 2.74 Å, 3 Bi at 3.34–3.36 Å
C ×16 at 0.6317 0.2500 0.8028; neighbours 1 O at 1.14 Å, 1 Co at 1.80 Å
C ×32 at 0.7233 0.3449 0.0005; neighbours 1 O at 1.14 Å, 1 Co at 1.79 Å
O ×16 at 0.6285 0.2500 0.6908; neighbours 1 C at 1.14 Å
O ×32 at 0.7759 0.4020 0.0124; neighbours 1 C at 1.14 Å
Volume 136.6 Å³ per formula unit, formation energy -117 kcal/mol

---

Co3BiC9O9
Space group P6_3mc (No. 186), 44 atoms in the conventional cell
Cell: a = 10.905 Å, c = 7.117 Å
Co ×6 at 0.5112 0.2556 0.8127; neighbours 4 C at 1.78–1.94 Å, 2 Co at 2.54 Å, 1 Bi at 2.62 Å
Bi ×2 at 0.3333 0.6667 0.0082; neighbours 3 Co at 2.62 Å
C ×6 at 0.5501 0.1002 0.8192; neighbours 1 O at 1.17 Å, 2 Co at 1.94 Å
C ×6 at 0.8216 0.6431 0.6693; neighbours 1 O at 1.14 Å, 1 Co at 1.78 Å
C ×6 at 0.2159 0.7841 0.5431; neighbours 1 O at 1.14 Å, 1 Co at 1.80 Å
O ×6 at 0.7456 0.8728 0.0844; neighbours 1 C at 1.14 Å
O ×6 at 0.9769 0.4885 0.3264; neighbours 1 C at 1.17 Å
O ×6 at 0.8130 0.1870 0.1835; neighbours 1 C at 1.14 Å
Volume 366.5 Å³ per formula unit, formation energy -341 kcal/mol

---

La21Fe8C12Bi7
Space group Fm-3m (No. 225), 192 atoms in the conventional cell
Cell: a = 16.434 Å
La ×48 at 0.6706 0.3294 0.0000; neighbours 2 C at 2.55 Å, 2 Fe at 3.29 Å, 3 Bi at 3.43–3.97 Å, 9 La at 3.69–3.97 Å
La ×32 at 0.8635 0.1365 0.3635; neighbours 3 C at 2.68 Å, 3 Fe at 3.08 Å, 3 Bi at 3.39 Å, 10 La at 3.88–4.49 Å
La ×4 at 0.5000 0.0000 0.0000; neighbours 6 Bi at 3.44 Å, 8 La at 3.88 Å
Fe ×32 at 0.6968 0.1968 0.6968; neighbours 3 C at 1.92 Å, 3 Fe at 2.48 Å, 6 La at 3.08–3.29 Å
Bi ×24 at 0.0000 0.0000 0.7095; neighbours 9 La at 3.39–3.44 Å
Bi ×4 at 0.0000 0.0000 0.0000; neighbours 12 La at 3.97 Å
C ×48 at 0.7500 0.2500 0.6074; neighbours 2 Fe at 1.92 Å, 4 La at 2.55–2.68 Å
Volume 1109.6 Å³ per formula unit, formation energy -668 kcal/mol